Lowest-energy products of mixtures of solids, 0 K (calculated, machine-learned potential)

BN + NH3: no products of lower energy found
ErI3 + LaI3: no products of lower energy found


Polymorphs of B24N4O (±4 kcal/mol)

A) Pna2_1, 216.6 Å³ per formula unit, energy above the lowest 0.0 kcal/mol
   B: 0 to 2 N at 1.40–1.67 Å, 1 to 6 B at 1.61–1.95 Å, 0 to 1 O at 1.50–1.55 Å
   N: 3 to 4 B at 1.40–1.67 Å
   O: 3 B at 1.50–1.55 Å

B) Pna2_1, 214.0 Å³ per formula unit, energy above the lowest 6.8 kcal/mol
   B: 0 to 1 N at 1.43–1.61 Å, 2 to 6 B at 1.62–2.02 Å, 0 to 1 O at 1.47–1.52 Å
   N: 3 to 4 B at 1.43–1.61 Å
   O: 3 B at 1.47–1.52 Å


Bond lengths by coordination number

B(III)–N: neighbours 2; average length, median 1.34 Å; average length, middle 80% 1.33–1.35 Å; crystals 23; example LiBa4B3N6. B(III)–N: neighbours 3; average length, median 1.45 Å; average length, middle 80% 1.44–1.53 Å; crystals 14; example La3B2N5. B(III)–N: neighbours 4; average length, median 1.63 Å; average length, middle 80% 1.56–1.66 Å; crystals 9; example AlB3N4.


Reaction energies between solids at 0 K

BN + Mg3N2 ⟶ Mg3BN3   5 ± 6 kcal/mol
Hf3N4 + 7 Sr3N2 ⟶ 3 Sr7HfN6   -89 ± 30 kcal/mol
3 Cs2Se + 7 Sm2Se3 ⟶ 2 Cs3Sm7Se12   -74 ± 30 kcal/mol


Lowest-energy products of mixtures of solids, 0 K

BN + Zn3N2: no products of lower energy found

NbBr5 + LiBr: no products of lower energy found

LuF3 + ReF7: no products of lower energy found


Polymorphs of BN (±7 meV/atom)

A) I4/mmm, 27.6 Å³ per formula unit, relative energy 921 meV/atom; a = 4.599 Å, c = 2.614 Å
   B: 2 N at 1.31 Å
   N: 2 B at 1.31 Å

B) F-43m, 11.7 Å³ per formula unit, relative energy 0 meV/atom; a = 3.602 Å
   B: 4 N at 1.56 Å
   N: 4 B at 1.56 Å

C) P1, 21.8 Å³ per formula unit, relative energy 855 meV/atom; a = 9.879 Å, b = 10.487 Å, c = 10.554 Å, α = 87.2 °, β = 89.9 °, γ = 89.4 °
   B: 1 to 4 N at 1.26–1.64 Å, 0 to 3 B at 1.54–2.01 Å
   N: 0 to 4 B at 1.26–1.64 Å, 0 to 1 N at 1.10 Å

D) P1, 25.0 Å³ per formula unit, relative energy 690 meV/atom; a = 10.404 Å, b = 10.884 Å, c = 11.083 Å, α = 85.7 °, β = 86.0 °, γ = 89.7 °
   B: 0 to 4 N at 1.26–1.65 Å, 0 to 3 B at 1.64–1.98 Å
   N: 0 to 4 B at 1.26–1.65 Å, 0 to 1 N at 1.10 Å